Crystal structures (calculated, from a machine-learned potential, ±0.05 eV per atom)

Ca7N6Se
Space group P2_1/c (No. 14), 56 atoms in the conventional cell
Cell: a = 12.455 Å, b = 11.807 Å, c = 6.361 Å, β = 95.05 °
Ca ×4 at 0.5090 0.0708 0.8056; neighbours 4 N at 2.38–2.84 Å
Ca ×4 at 0.9969 0.4650 0.7264; neighbours 4 N at 2.39–2.43 Å
Ca ×4 at 0.8473 0.2251 0.6559; neighbours 5 N at 2.40–2.86 Å
Ca ×4 at 0.3628 0.2760 0.9342; neighbours 5 N at 2.23–2.79 Å, 1 Se at 2.86 Å
Ca ×4 at 0.6282 0.3214 0.8775; neighbours 4 N at 2.25–2.70 Å, 1 Se at 2.84 Å
Ca ×4 at 0.1112 0.2270 0.6617; neighbours 5 N at 2.42–2.56 Å
Ca ×4 at 0.7483 0.9935 0.9458; neighbours 5 N at 2.30–3.02 Å
Se ×4 at 0.7478 0.9755 0.4466; neighbours 3 N at 1.80–1.81 Å, 2 Ca at 2.84–2.86 Å
N ×4 at 0.6814 0.1511 0.7650; neighbours 5 Ca at 2.25–2.52 Å
N ×4 at 0.1694 0.3945 0.8590; neighbours 1 Se at 1.81 Å, 5 Ca at 2.39–2.79 Å
N ×4 at 0.9920 0.1531 0.9127; neighbours 6 Ca at 2.40–2.86 Å
N ×4 at 0.4609 0.3705 0.6719; neighbours 6 Ca at 2.40–3.02 Å
N ×4 at 0.8227 0.4150 0.8291; neighbours 1 Se at 1.80 Å, 5 Ca at 2.39–2.75 Å
N ×4 at 0.2875 0.1307 0.7519; neighbours 1 Se at 1.81 Å, 5 Ca at 2.23–2.84 Å
Volume 233.0 Å³ per formula unit, formation energy -9.22 eV per formula unit

---

Zr2NiAs2
Space group P6_3/mmc (No. 194), 10 atoms in the conventional cell
Cell: a = 3.907 Å, c = 13.018 Å
Zr ×4 at 0.6667 0.3333 0.3880; neighbours 6 As at 2.69–2.88 Å, 3 Ni at 2.88 Å, 10 Zr at 3.59–3.91 Å
Ni ×2 at 0.0000 0.0000 0.7500; neighbours 3 As at 2.26 Å, 6 Zr at 2.88 Å
As ×2 at 0.3333 0.6667 0.2500; neighbours 3 Ni at 2.26 Å, 6 Zr at 2.88 Å
As ×2 at 0.0000 0.0000 0.0000; neighbours 6 Zr at 2.69 Å
Volume 86.0 Å³ per formula unit, formation energy -5.80 eV per formula unit
Same arrangement of atoms: Ho2NiAs2, Tm2NiAs2, Yb2NiAs2

---

Ce2MnN3
Space group Immm (No. 71), 12 atoms in the conventional cell
Cell: a = 3.418 Å, b = 3.799 Å, c = 12.383 Å
Ce ×4 at 0.5000 0.0000 0.1460; neighbours 7 N at 2.36–2.56 Å
Mn ×2 at 0.5000 0.0000 0.5000; neighbours 4 N at 1.90–2.03 Å
N ×4 at 0.5000 0.0000 0.3363; neighbours 1 Mn at 2.03 Å, 5 Ce at 2.36–2.56 Å
N ×2 at 0.0000 0.0000 0.0000; neighbours 2 Mn at 1.90 Å, 4 Ce at 2.49 Å
Volume 80.4 Å³ per formula unit, formation energy -8.00 eV per formula unit

---

Mg24Tb5
Space group I-43m (No. 217), 58 atoms in the conventional cell
Cell: a = 11.233 Å
Tb ×2 at 0.0000 0.0000 0.0000; neighbours 12 Mg at 3.46 Å, 4 Tb at 3.64 Å
Tb ×8 at 0.6869 0.3131 0.3131; neighbours 15 Mg at 3.23–3.64 Å, 1 Tb at 3.64 Å
Mg ×24 at 0.6443 0.3557 0.0320; neighbours 11 Mg at 2.95–3.42 Å, 2 Tb at 3.23–3.64 Å
Mg ×24 at 0.4099 0.5901 0.7808; neighbours 8 Mg at 2.86–3.42 Å, 4 Tb at 3.46–3.56 Å
Volume 708.6 Å³ per formula unit, formation energy -1.65 eV per formula unit
Same arrangement of atoms: Mg24Dy5, Re24Al5, Mo5Re24, Mg24Lu5

---

Mn5Ti12P18O72
Space group P-1 (No. 2), 107 atoms in the conventional cell
Cell: a = 8.561 Å, b = 12.085 Å, c = 14.737 Å, α = 113.85 °, β = 106.86 °, γ = 90.01 °
Ti ×2 at 0.2369 0.3844 0.4742; neighbours 6 O at 1.84–2.05 Å
Ti ×2 at 0.9007 0.0497 0.8030; neighbours 6 O at 1.85–2.07 Å
Ti ×2 at 0.5675 0.7137 0.1332; neighbours 6 O at 1.84–2.04 Å
Ti ×2 at 0.9092 0.5457 0.8196; neighbours 6 O at 1.89–1.97 Å
Ti ×2 at 0.5729 0.2113 0.1453; neighbours 6 O at 1.96–2.08 Å
Ti ×2 at 0.2401 0.8823 0.4787; neighbours 6 O at 1.95–2.08 Å
Mn ×2 at 0.6652 0.6684 0.3317; neighbours 6 O at 2.21–2.26 Å
Mn ×1 at 0.0000 0.0000 0.0000; neighbours 6 O at 2.20–2.26 Å
Mn ×2 at 0.3320 0.8315 0.6652; neighbours 6 O at 2.20–2.22 Å
P ×2 at 0.3059 0.5535 0.8967; neighbours 4 O at 1.50–1.54 Å
P ×2 at 0.9766 0.2237 0.2367; neighbours 4 O at 1.51–1.54 Å
P ×2 at 0.6389 0.8853 0.5645; neighbours 4 O at 1.50–1.54 Å
P ×2 at 0.7284 0.2786 0.7594; neighbours 4 O at 1.50–1.55 Å
P ×2 at 0.3987 0.9446 0.0962; neighbours 4 O at 1.50–1.54 Å
P ×2 at 0.0664 0.6092 0.4276; neighbours 4 O at 1.51–1.54 Å
P ×2 at 0.7921 0.7574 0.9962; neighbours 4 O at 1.50–1.54 Å
P ×2 at 0.4553 0.4182 0.3325; neighbours 4 O at 1.51–1.54 Å
P ×2 at 0.1283 0.0857 0.6687; neighbours 4 O at 1.50–1.54 Å
O ×2 at 0.1343 0.5192 0.4746; neighbours 1 P at 1.54 Å, 1 Ti at 1.85 Å
O ×2 at 0.8042 0.1870 0.8029; neighbours 1 P at 1.55 Å, 1 Ti at 1.85 Å
O ×2 at 0.4642 0.8482 0.1358; neighbours 1 P at 1.54 Å, 1 Ti at 1.84 Å
O ×2 at 0.3927 0.4072 0.4171; neighbours 1 P at 1.54 Å, 1 Ti at 1.84 Å
O ×2 at 0.0659 0.0707 0.7517; neighbours 1 P at 1.54 Å, 1 Ti at 1.85 Å
O ×2 at 0.7222 0.7365 0.0744; neighbours 1 P at 1.54 Å, 1 Ti at 1.86 Å
O ×2 at 0.0910 0.2706 0.3509; neighbours 1 P at 1.54 Å, 1 Ti at 1.85 Å
O ×2 at 0.7590 0.9369 0.6773; neighbours 1 P at 1.54 Å, 1 Ti at 1.85 Å
O ×2 at 0.4158 0.6011 0.0117; neighbours 1 P at 1.54 Å, 1 Ti at 1.85 Å
O ×2 at 0.4445 0.7038 0.2299; neighbours 1 P at 1.54 Å, 1 Ti at 2.04 Å, 1 Mn at 2.21 Å
O ×2 at 0.1119 0.3750 0.5708; neighbours 1 P at 1.54 Å, 1 Ti at 2.05 Å, 1 Mn at 2.24 Å
O ×2 at 0.7750 0.0354 0.8948; neighbours 1 P at 1.54 Å, 1 Ti at 2.01 Å, 1 Mn at 2.26 Å
O ×2 at 0.0692 0.1334 0.9467; neighbours 1 P at 1.54 Å, 1 Ti at 2.02 Å, 1 Mn at 2.20 Å
O ×2 at 0.7372 0.8031 0.2781; neighbours 1 P at 1.54 Å, 1 Ti at 2.04 Å, 1 Mn at 2.23 Å
O ×2 at 0.4106 0.4705 0.6176; neighbours 1 P at 1.54 Å, 1 Ti at 2.04 Å, 1 Mn at 2.26 Å
O ×2 at 0.6580 0.5751 0.1661; neighbours 1 P at 1.54 Å, 1 Ti at 2.02 Å, 1 Mn at 2.22 Å
O ×2 at 0.3245 0.2422 0.5015; neighbours 1 P at 1.54 Å, 1 Ti at 2.02 Å, 1 Mn at 2.22 Å
O ×2 at 0.9863 0.9023 0.8309; neighbours 1 P at 1.54 Å, 1 Ti at 2.07 Å, 1 Mn at 2.25 Å
O ×2 at 0.0638 0.5606 0.3155; neighbours 1 P at 1.51 Å, 1 Ti at 1.97 Å
O ×2 at 0.7088 0.2303 0.6447; neighbours 1 P at 1.50 Å, 1 Ti at 1.95 Å
O ×2 at 0.3828 0.9028 0.9827; neighbours 1 P at 1.50 Å, 1 Ti at 1.98 Å
O ×2 at 0.3156 0.4375 0.2527; neighbours 1 P at 1.51 Å, 1 Ti at 1.97 Å
O ×2 at 0.9922 0.1075 0.5892; neighbours 1 P at 1.50 Å, 1 Ti at 1.98 Å
O ×2 at 0.6612 0.7878 0.9200; neighbours 1 P at 1.50 Å, 1 Ti at 1.96 Å
O ×2 at 0.0039 0.3108 0.1912; neighbours 1 P at 1.51 Å, 1 Ti at 1.97 Å
O ×2 at 0.6594 0.9647 0.5113; neighbours 1 P at 1.50 Å, 1 Ti at 1.97 Å
O ×2 at 0.3419 0.6342 0.8478; neighbours 1 P at 1.50 Å, 1 Ti at 1.96 Å
O ×2 at 0.4824 0.9381 0.8302; neighbours 1 P at 1.53 Å, 1 Ti at 2.06 Å, 1 Mn at 2.21 Å
O ×2 at 0.8230 0.2694 0.5003; neighbours 1 P at 1.53 Å, 1 Ti at 2.07 Å, 1 Mn at 2.22 Å
O ×2 at 0.1609 0.5999 0.1754; neighbours 1 P at 1.52 Å, 1 Ti at 1.90 Å
O ×2 at 0.4686 0.6982 0.7116; neighbours 1 P at 1.53 Å, 1 Ti at 2.08 Å, 1 Mn at 2.20 Å
O ×2 at 0.7964 0.0306 0.3782; neighbours 1 P at 1.53 Å, 1 Ti at 2.06 Å, 1 Mn at 2.20 Å
O ×2 at 0.1347 0.3570 0.0553; neighbours 1 P at 1.52 Å, 1 Ti at 1.89 Å
O ×2 at 0.1978 0.7886 0.7576; neighbours 1 P at 1.53 Å, 1 Ti at 2.07 Å, 1 Mn at 2.22 Å
O ×2 at 0.5326 0.1264 0.4257; neighbours 1 P at 1.53 Å, 1 Ti at 2.08 Å, 1 Mn at 2.20 Å
O ×2 at 0.8717 0.4557 0.1045; neighbours 1 P at 1.52 Å, 1 Ti at 1.89 Å
Volume 1322.6 Å³ per formula unit, formation energy -297.07 eV per formula unit

---

CdSO5
Space group P2_1/c (No. 14), 28 atoms in the conventional cell
Cell: a = 7.499 Å, b = 6.454 Å, c = 9.296 Å, β = 126.04 °
Cd ×4 at 0.7144 0.7904 0.7772; neighbours 7 O at 2.23–2.57 Å
S ×4 at 0.7563 0.1285 0.5135; neighbours 4 O at 1.46–1.50 Å
O ×4 at 0.6129 0.9989 0.3489; neighbours 1 S at 1.50 Å, 2 Cd at 2.26–2.42 Å
O ×4 at 0.6050 0.2859 0.5017; neighbours 1 S at 1.48 Å, 1 Cd at 2.32 Å
O ×4 at 0.8521 0.9994 0.6731; neighbours 1 S at 1.47 Å, 1 Cd at 2.24 Å
O ×4 at 0.9306 0.2261 0.5113; neighbours 1 S at 1.46 Å, 1 Cd at 2.23 Å
O ×4 at 0.7648 0.6110 0.5562; neighbours 2 Cd at 2.47–2.57 Å
Volume 91.0 Å³ per formula unit, formation energy -6.85 eV per formula unit

---

Si18Sn
Space group P1 (No. 1), 19 atoms in the conventional cell
Cell: a = 3.566 Å, b = 5.534 Å, c = 22.342 Å, α = 86.34 °, β = 86.69 °, γ = 74.19 °
Si ×1 at 0.3016 0.0091 0.0348; neighbours 4 Si at 2.43–2.54 Å
Si ×1 at 0.9524 0.6796 0.0410; neighbours 6 Si at 2.47–2.64 Å
Si ×1 at 0.6066 0.3528 0.0348; neighbours 4 Si at 2.43–2.54 Å
Si ×1 at 0.6534 0.8659 0.9373; neighbours 6 Si at 2.45–2.64 Å
Si ×1 at 0.3081 0.5368 0.9373; neighbours 6 Si at 2.45–2.64 Å
Si ×1 at 0.9827 0.2029 0.9301; neighbours 6 Si at 2.45–2.61 Å
Si ×1 at 0.6749 0.3924 0.8304; neighbours 6 Si at 2.46–2.61 Å
Si ×1 at 0.3449 0.0553 0.8304; neighbours 6 Si at 2.46–2.61 Å
Si ×1 at 0.0128 0.7261 0.8198; neighbours 6 Si at 2.46–2.59 Å
Si ×1 at 0.7005 0.9180 0.7199; neighbours 6 Si at 2.45–2.64 Å
Si ×1 at 0.0375 0.2451 0.7291; neighbours 6 Si at 2.45–2.61 Å
Si ×1 at 0.3796 0.5759 0.7199; neighbours 6 Si at 2.45–2.64 Å
Si ×1 at 0.7245 0.4437 0.6095; neighbours 5 Si at 2.46–2.59 Å
Si ×1 at 0.0664 0.7672 0.6237; neighbours 6 Si at 2.47–2.55 Å
Si ×1 at 0.4159 0.0966 0.6095; neighbours 5 Si at 2.46–2.59 Å
Si ×1 at 0.4240 0.6334 0.5086; neighbours 5 Si at 2.40–2.62 Å, 1 Sn at 2.79 Å
Si ×1 at 0.0968 0.2907 0.5120; neighbours 6 Si at 2.48–2.62 Å, 2 Sn at 2.82 Å
Si ×1 at 0.7718 0.9492 0.5086; neighbours 5 Si at 2.40–2.62 Å, 1 Sn at 2.79 Å
Sn ×1 at 0.6237 0.3112 0.4138; neighbours 4 Si at 2.79–2.82 Å
Volume 423.0 Å³ per formula unit, formation energy 9.41 eV per formula unit

---

Sr2CaCu2Bi2O8
Space group C2/m (No. 12), 30 atoms in the conventional cell
Cell: a = 30.523 Å, b = 3.731 Å, c = 3.796 Å, β = 94.08 °
Sr ×4 at 0.8905 0.0000 0.4385; neighbours 9 O at 2.56–2.79 Å
Ca ×2 at 0.0000 0.0000 0.5000; neighbours 8 O at 2.44–2.47 Å
Cu ×4 at 0.5517 0.0000 0.0295; neighbours 4 O at 1.87–1.90 Å
Bi ×4 at 0.7981 0.5000 0.8254; neighbours 3 O at 2.02–2.24 Å
O ×4 at 0.6986 0.5000 0.4989; neighbours 2 Bi at 2.24 Å, 1 Sr at 2.75 Å
O ×4 at 0.9483 0.0000 0.9703; neighbours 2 Cu at 1.87 Å, 2 Ca at 2.47 Å, 2 Sr at 2.58 Å
O ×4 at 0.8640 0.5000 0.9284; neighbours 1 Bi at 2.02 Å, 4 Sr at 2.77–2.79 Å
O ×4 at 0.9481 0.5000 0.4704; neighbours 2 Cu at 1.90 Å, 2 Ca at 2.44 Å, 2 Sr at 2.56 Å
Volume 215.6 Å³ per formula unit, formation energy -28.28 eV per formula unit